## Mixtures of solids and their lowest-energy products at 0 K (calculated)

TaF5 + AgF -> AgTaF6   −78 ± 6 kJ/mol
GaF3 + HgF2: no products of lower energy found

* * *

## Average Zn voltages between lowest structures, 0 K (±0.12 V)

composition without Zn: Ba2CuMn2F14, CrF5, CrF6, CrF6, MoF6, SbF5, SnF4
step: Ba2CuMn2F14 to Ba2ZnCuMn2F14, CrF5 to ZnCrF5, CrF6 to ZnCr2F12, ZnCr2F12 to ZnCrF6, MoF6 to ZnMoF6, SbF5 to ZnSbF5, SnF4 to ZnSnF4
Zn per unit of it: 0 to 1, 0 to 1, 0 to 0.5, 0.5 to 1, 0 to 1, 0 to 1, 0 to 1
voltage against Zn metal (V): 2.75, 3.53, 4.16, 4.06, 1.80, 1.71, 1.03